## Crystal structure (computed, from a machine-learned potential, ±3 kJ/mol per atom)

K8Gd3Si12ClO34
Space group P1 (No. 1), 58 atoms in the conventional cell
Cell: a = 6.827 Å, b = 11.327 Å, c = 11.573 Å, α = 87.31 °, β = 88.44 °, γ = 79.36 °
K ×1; neighbours 8 O at 2.72–3.31 Å, 1 Cl at 3.53 Å
K ×1; neighbours 8 O at 2.75–3.46 Å, 1 Cl at 3.77 Å
K ×1; neighbours 8 O at 2.80–3.18 Å
K ×1; neighbours 9 O at 2.78–3.46 Å
K ×1; neighbours 7 O at 2.72–3.14 Å
K ×1; neighbours 8 O at 2.74–3.53 Å
K ×1; neighbours 7 O at 2.70–3.49 Å, 1 Cl at 3.12 Å
K ×1; neighbours 6 O at 2.71–3.28 Å, 1 Cl at 3.48 Å
Gd ×1; neighbours 7 O at 2.25–3.04 Å
Gd ×1; neighbours 7 O at 2.24–3.02 Å
Gd ×1; neighbours 6 O at 2.27–2.30 Å
Si ×1; neighbours 4 O at 1.59–1.67 Å
Si ×1; neighbours 4 O at 1.59–1.66 Å
Si ×1; neighbours 4 O at 1.59–1.64 Å
Si ×1; neighbours 4 O at 1.59–1.63 Å
Si ×1; neighbours 4 O at 1.58–1.64 Å
Si ×1; neighbours 4 O at 1.58–1.64 Å
Si ×1; neighbours 4 O at 1.59–1.65 Å
Si ×1; neighbours 4 O at 1.58–1.65 Å
Si ×1; neighbours 4 O at 1.58–1.63 Å
Si ×1; neighbours 4 O at 1.58–1.63 Å
Si ×1; neighbours 4 O at 1.59–1.67 Å
Si ×1; neighbours 4 O at 1.59–1.67 Å
Cl ×1; neighbours 2 O at 1.57 Å, 4 K at 3.12–3.77 Å
O ×1; neighbours 2 Si at 1.62 Å, 1 K at 2.91 Å
O ×1; neighbours 2 Si at 1.62 Å, 1 K at 2.80 Å
O ×1; neighbours 1 Si at 1.59 Å, 1 Gd at 2.29 Å, 2 K at 2.72–2.78 Å
O ×1; neighbours 1 Si at 1.59 Å, 1 Gd at 2.27 Å, 2 K at 2.80 Å
O ×1; neighbours 2 Si at 1.64 Å, 2 K at 3.10–3.53 Å
O ×1; neighbours 2 Si at 1.63 Å, 1 K at 3.06 Å
O ×1; neighbours 2 Si at 1.62 Å, 2 K at 3.41–3.49 Å
O ×1; neighbours 2 Si at 1.62 Å, 1 K at 3.28 Å
O ×1; neighbours 1 Si at 1.59 Å, 1 Gd at 2.25 Å, 2 K at 2.76 Å
O ×1; neighbours 1 Si at 1.59 Å, 1 Gd at 2.24 Å, 2 K at 2.72–2.76 Å
O ×1; neighbours 2 Si at 1.63 Å, 1 K at 2.88 Å
O ×1; neighbours 2 Si at 1.63 Å, 1 K at 2.85 Å
O ×1; neighbours 1 Si at 1.58 Å, 1 Gd at 2.29 Å, 2 K at 2.73 Å
O ×1; neighbours 1 Si at 1.58 Å, 1 Gd at 2.28 Å, 2 K at 2.72–2.76 Å
O ×1; neighbours 2 Si at 1.62 Å, 1 K at 3.20 Å
O ×1; neighbours 2 Si at 1.62 Å, 1 K at 3.10 Å
O ×1; neighbours 1 Si at 1.59 Å, 1 Gd at 2.30 Å, 2 K at 2.81–2.89 Å
O ×1; neighbours 1 Si at 1.59 Å, 1 Gd at 2.30 Å, 2 K at 2.86–2.88 Å
O ×1; neighbours 2 Si at 1.65 Å, 3 K at 2.97–3.31 Å
O ×1; neighbours 2 Si at 1.65–1.67 Å, 3 K at 2.95–3.46 Å
O ×1; neighbours 2 Si at 1.61 Å, 2 K at 3.18–3.46 Å
O ×1; neighbours 2 Si at 1.61 Å, 1 K at 3.23 Å
O ×1; neighbours 1 Si at 1.59 Å, 1 Gd at 2.35 Å, 3 K at 2.80–3.17 Å
O ×1; neighbours 1 Si at 1.58 Å, 1 Gd at 2.35 Å, 3 K at 2.78–3.15 Å
O ×1; neighbours 1 Cl at 1.58 Å, 3 K at 2.71–2.82 Å
O ×1; neighbours 1 Cl at 1.57 Å, 3 K at 2.73–3.34 Å
O ×1; neighbours 1 Si at 1.61 Å, 2 Gd at 2.35–2.39 Å, 1 K at 3.23 Å
O ×1; neighbours 1 Si at 1.61 Å, 2 Gd at 2.35–2.38 Å, 1 K at 3.14 Å
O ×1; neighbours 1 Si at 1.58 Å, 1 Gd at 2.30 Å, 2 K at 2.70–2.75 Å
O ×1; neighbours 1 Si at 1.58 Å, 1 Gd at 2.30 Å, 2 K at 2.71–2.79 Å
O ×1; neighbours 1 Si at 1.60 Å, 1 Gd at 2.25 Å, 2 K at 2.77–2.91 Å
O ×1; neighbours 1 Si at 1.60 Å, 1 Gd at 2.25 Å, 2 K at 2.76–2.87 Å
O ×1; neighbours 2 Si at 1.64–1.67 Å, 1 K at 2.86 Å, 1 Gd at 3.02 Å
O ×1; neighbours 2 Si at 1.64–1.67 Å, 1 K at 2.91 Å, 1 Gd at 3.04 Å
Volume 878.4 Å³ per formula unit, formation energy -16737 kJ/mol